Relaxed crystal structures (calculated, ±0.7 kcal/mol per atom)

CsK2ScP2O8
Space group P-3m1 (No. 164), 14 atoms in the conventional cell
Cell: a = 5.478 Å, c = 7.794 Å
Cs ×1; neighbours 12 O at 3.20–3.23 Å
K ×2; neighbours 13 O at 2.67–3.44 Å
Sc ×1; neighbours 6 O at 2.09 Å
P ×2; neighbours 4 O at 1.51–1.55 Å
O ×6; neighbours 1 P at 1.55 Å, 1 Sc at 2.09 Å, 3 K at 2.83–3.41 Å, 1 Cs at 3.20 Å
O ×2; neighbours 1 P at 1.51 Å, 4 K at 2.67–3.44 Å, 3 Cs at 3.23 Å
Volume 202.6 Å³ per formula unit, formation energy -940 kcal/mol

LiWSbTe2O12
Space group P1 (No. 1), 17 atoms in the conventional cell
Cell: a = 5.006 Å, b = 5.245 Å, c = 7.250 Å, α = 86.05 °, β = 89.87 °, γ = 89.98 °
Li ×1; neighbours 6 O at 1.91–2.24 Å
Sb ×1; neighbours 6 O at 1.94–2.01 Å
Te ×1; neighbours 6 O at 1.87–1.93 Å
Te ×1; neighbours 6 O at 1.88–1.93 Å
W ×1; neighbours 6 O at 1.84–1.99 Å
O ×1; neighbours 1 Te at 1.88 Å, 1 Sb at 1.95 Å
O ×1; neighbours 1 W at 1.91 Å, 1 Te at 1.93 Å, 1 Li at 2.24 Å
O ×1; neighbours 1 Te at 1.90 Å, 1 W at 1.90 Å
O ×1; neighbours 1 Te at 1.90 Å, 1 Sb at 1.95 Å, 1 Li at 2.24 Å
O ×1; neighbours 1 Te at 1.88 Å, 1 Li at 1.91 Å, 1 W at 1.99 Å
O ×1; neighbours 1 Te at 1.90 Å, 1 Li at 1.93 Å, 1 Sb at 2.01 Å
O ×1; neighbours 1 Te at 1.87 Å, 1 Sb at 1.94 Å
O ×1; neighbours 1 W at 1.84 Å, 1 Te at 1.93 Å
O ×1; neighbours 1 Te at 1.89 Å, 1 Li at 1.92 Å, 1 Sb at 1.97 Å
O ×1; neighbours 1 W at 1.88 Å, 1 Te at 1.92 Å
O ×1; neighbours 1 W at 1.87 Å, 1 Te at 1.91 Å
O ×1; neighbours 1 Te at 1.90 Å, 1 Sb at 1.96 Å, 1 Li at 2.23 Å
Volume 189.9 Å³ per formula unit, formation energy -599 kcal/mol

LaBiO3
Space group R-3 (No. 148), 30 atoms in the conventional cell
Cell: a = 6.318 Å, c = 14.873 Å
La ×6; neighbours 6 O at 2.36–2.51 Å
Bi ×6; neighbours 6 O at 2.16–2.69 Å
O ×18; neighbours 2 Bi at 2.16–2.69 Å, 2 La at 2.36–2.51 Å
Volume 85.7 Å³ per formula unit, formation energy -278 kcal/mol

Li3Co2O5
Space group R-3m (No. 166), 60 atoms in the conventional cell
Cell: a = 2.789 Å, c = 71.743 Å
Li ×6; neighbours 6 O at 2.01–2.17 Å
Li ×6; neighbours 6 O at 2.05–2.09 Å
Li ×3; neighbours 6 O at 2.07 Å
Li ×3; neighbours 6 O at 2.09 Å
Co ×6; neighbours 6 O at 1.90–1.91 Å
Co ×6; neighbours 6 O at 1.91 Å
O ×6; neighbours 3 Co at 1.91 Å, 3 Li at 2.05 Å
O ×6; neighbours 3 Co at 1.91 Å, 3 Li at 2.07 Å
O ×6; neighbours 3 Co at 1.91 Å, 3 Li at 2.09 Å
O ×6; neighbours 3 Co at 1.90 Å, 3 Li at 2.17 Å
O ×6; neighbours 6 Li at 2.01–2.09 Å
Volume 80.6 Å³ per formula unit, formation energy -378 kcal/mol